LiVHP3O10 polymorphs (computed, from a machine-learned potential, ±10 kJ/mol)

a) P1, 228.7 Å³ per formula unit, relative energy 67.7 kJ/mol; a = 6.270 Å, b = 6.294 Å, c = 6.361 Å, α = 84.7 °, β = 72.2 °, γ = 73.2 °
   Li: 2 O at 1.88–2.19 Å
   V: 6 O at 1.94–2.01 Å
   P: 4 O at 1.48–1.63 Å
   H: 1 O at 0.99 Å
   O: 1 to 2 P at 1.48–1.63 Å, 0 to 1 V at 1.94–2.01 Å, 0 to 1 H at 0.99 Å, 0 to 1 Li at 1.88–2.19 Å
b) Pca2_1, 205.8 Å³ per formula unit, relative energy 20.2 kJ/mol; a = 11.658 Å, b = 4.948 Å, c = 14.272 Å
   Li: 3 O at 1.96–2.11 Å
   V: 6 O at 1.96–2.04 Å
   P: 4 O at 1.49–1.62 Å
   H: 1 O at 1.00 Å
   O: 1 to 2 P at 1.49–1.62 Å, 0 to 1 V at 1.96–2.04 Å, 0 to 1 H at 1.00 Å, 0 to 1 Li at 1.96–2.11 Å
c) P1, 202.2 Å³ per formula unit, relative energy 0.0 kJ/mol; a = 4.965 Å, b = 8.552 Å, c = 9.613 Å, α = 82.3 °, β = 89.8 °, γ = 89.9 °
   Li: 3 O at 1.87–2.04 Å
   V: 6 O at 1.90–2.09 Å
   P: 4 O at 1.48–1.63 Å
   H: 1 O at 0.99 Å
   O: 1 to 2 P at 1.48–1.63 Å, 0 to 1 Li at 1.87–2.04 Å, 0 to 1 V at 1.90–2.09 Å, 0 to 1 H at 0.99 Å
d) P-1, 191.7 Å³ per formula unit, relative energy 54.1 kJ/mol; a = 6.371 Å, b = 7.941 Å, c = 8.457 Å, α = 96.4 °, β = 99.0 °, γ = 112.6 °
   Li: 4 O at 1.84–2.14 Å
   V: 5 O at 1.87–2.04 Å
   P: 4 O at 1.47–1.63 Å
   H: 1 O at 0.98 Å
   O: 1 to 2 P at 1.47–1.63 Å, 0 to 1 Li at 1.84–2.14 Å, 0 to 1 V at 1.87–2.04 Å, 0 to 1 H at 0.98 Å

---

LiVHPO5 polymorphs (±7 meV/atom)

1) P-1, 86.4 Å³ per formula unit, relative energy 0 meV/atom; a = 5.107 Å, b = 5.306 Å, c = 7.264 Å, α = 106.4 °, β = 109.4 °, γ = 97.3 °
   Li: 5 O at 1.96–2.14 Å
   V: 6 O at 1.98–2.05 Å
   P: 4 O at 1.53–1.55 Å
   H: 1 O at 0.98 Å
   O: 0 to 1 H at 0.98 Å, 0 to 2 Li at 1.96–2.14 Å, 1 to 2 V at 1.98–2.05 Å, 0 to 1 P at 1.53–1.55 Å

2) P-1, 93.5 Å³ per formula unit, relative energy 94 meV/atom; a = 5.333 Å, b = 6.094 Å, c = 6.464 Å, α = 104.4 °, β = 104.0 °, γ = 104.0 °
   Li: 4 O at 1.96–2.15 Å
   V: 6 O at 1.90–2.10 Å
   P: 4 O at 1.52–1.55 Å
   H: 1 O at 0.97 Å
   O: 0 to 1 P at 1.52–1.55 Å, 1 to 2 V at 1.90–2.10 Å, 0 to 2 Li at 1.96–2.15 Å, 0 to 1 H at 0.97 Å

---

LiVO2 polymorphs (±0.6 kcal/mol)

1) P-1, 35.4 Å³ per formula unit, energy above the lowest 5.7 kcal/mol; a = 5.049 Å, b = 5.056 Å, c = 7.754 Å, α = 71.0 °, β = 71.3 °, γ = 80.0 °
   Li: 6 O at 1.98–2.39 Å
   V: 6 O at 1.88–2.11 Å, 0 to 1 V at 2.79 Å
   O: 2 to 4 V at 1.88–2.11 Å, 2 to 4 Li at 1.98–2.39 Å

2) P1, 34.3 Å³ per formula unit, energy above the lowest 5.2 kcal/mol; a = 5.704 Å, b = 5.715 Å, c = 8.425 Å, α = 90.0 °, β = 90.0 °, γ = 90.3 °
   Li: 6 O at 1.99–2.26 Å
   V: 6 O at 1.94–2.11 Å, 0 to 2 V at 2.83–2.87 Å
   O: 2 to 4 V at 1.94–2.11 Å, 2 to 4 Li at 1.99–2.26 Å

3) R3m, 32.4 Å³ per formula unit, energy above the lowest 0.0 kcal/mol; a = 2.715 Å, c = 15.237 Å
   Li: 6 O at 2.01–2.08 Å
   V: 6 O at 1.99 Å, 6 V at 2.71 Å
   O: 3 V at 1.99 Å, 3 Li at 2.01–2.08 Å